NbFe3 polymorphs (computed, ±7 meV/atom)

A) Pm-3m, 51.3 Å³ per formula unit, energy above the lowest 103 meV/atom; a = 3.716 Å
   Nb (0.500, 0.500, 0.500): 12 Fe at 2.63 Å, 6 Nb at 3.72 Å
   Fe (0.500, 0.000, 0.000): 4 Nb at 2.63 Å, 8 Fe at 2.63 Å
B) Fm-3m, 51.8 Å³ per formula unit, energy above the lowest 0 meV/atom; a = 5.917 Å
   Nb (0.000, 0.000, 0.000): 14 Fe at 2.56–2.96 Å
   Fe (0.250, 0.750, 0.250): 10 Fe at 2.56–2.96 Å, 4 Nb at 2.56 Å
   Fe (0.000, 0.500, 0.000): 8 Fe at 2.56 Å, 6 Nb at 2.96 Å
C) I4/mmm, 52.7 Å³ per formula unit, energy above the lowest 88 meV/atom; a = 3.559 Å, c = 8.317 Å
   Nb (0.000, 0.000, 0.000): 12 Fe at 2.52–2.74 Å, 4 Nb at 3.56 Å
   Fe (0.000, 0.000, 0.500): 4 Nb at 2.52 Å, 8 Fe at 2.74 Å
   Fe (0.000, 0.500, 0.250): 8 Fe at 2.52–2.74 Å, 4 Nb at 2.74 Å

---

Li4Fe3NbO8 polymorphs (±2 kcal/mol)

a) P1, 182.4 Å³ per formula unit, energy above the lowest 14.2 kcal/mol
   Li: 4 O at 1.91–2.08 Å
   Nb: 4 O at 1.85 Å
   Fe: 4 O at 1.87–2.11 Å
   O: 0 to 1 Nb at 1.85 Å, 2 Li at 1.91–2.08 Å, 1 to 2 Fe at 1.87–2.11 Å

b) C2/m, 149.0 Å³ per formula unit, energy above the lowest 0.0 kcal/mol
   Li: 6 O at 2.07–2.22 Å
   Nb: 6 O at 1.99–2.01 Å
   Fe: 6 O at 1.99–2.14 Å
   O: 2 to 3 Fe at 1.99–2.14 Å, 3 Li at 2.07–2.22 Å, 0 to 1 Nb at 1.99–2.01 Å

---

LiFeNbO4 polymorphs (±5 kJ/mol)

A) P-1, 79.7 Å³ per formula unit, energy above the lowest 33.8 kJ/mol
   Li: 4 O at 1.94–2.08 Å
   Nb: 6 O at 1.89–2.23 Å
   Fe: 6 O at 2.01–2.22 Å
   O: 1 to 2 Nb at 1.89–2.23 Å, 1 Li at 1.94–2.08 Å, 1 to 2 Fe at 2.01–2.22 Å

B) Pnma, 79.3 Å³ per formula unit, energy above the lowest 32.3 kJ/mol
   Li: 4 O at 1.97–2.04 Å
   Nb: 6 O at 1.90–2.18 Å
   Fe: 6 O at 2.01–2.20 Å
   O: 1 to 2 Nb at 1.90–2.18 Å, 1 Li at 1.97–2.04 Å, 1 to 2 Fe at 2.01–2.20 Å

C) P4_322, 77.9 Å³ per formula unit, energy above the lowest 0.0 kJ/mol
   Li: 6 O at 2.04–2.30 Å
   Nb: 6 O at 1.87–2.15 Å
   Fe: 4 O at 1.99 Å
   O: 1 to 2 Nb at 1.87–2.15 Å, 1 Fe at 1.99 Å, 1 to 2 Li at 2.04–2.30 Å

D) C2, 79.8 Å³ per formula unit, energy above the lowest 37.2 kJ/mol
   Li: 4 O at 1.99–2.09 Å
   Nb: 6 O at 1.91–2.18 Å
   Fe: 6 O at 2.01–2.25 Å
   O: 1 to 2 Nb at 1.91–2.18 Å, 1 Li at 1.99–2.09 Å, 1 to 2 Fe at 2.01–2.25 Å

E) P4_3, 78.0 Å³ per formula unit, energy above the lowest 25.3 kJ/mol
   Li: 6 O at 2.07–2.21 Å
   Nb: 4 O at 1.84–1.87 Å
   Fe: 6 O at 2.06–2.16 Å
   O: 1 Nb at 1.84–1.87 Å, 1 to 2 Li at 2.07–2.21 Å, 1 to 2 Fe at 2.06–2.16 Å

---

Li5Fe3Nb2O10 polymorphs (±13 kJ/mol)

A) P1, 188.3 Å³ per formula unit, relative energy 0.2 kJ/mol
   Li: 6 O at 2.02–2.32 Å
   Nb: 6 O at 1.92–2.12 Å, 1 Nb at 2.85 Å
   Fe: 6 O at 2.02–2.21 Å
   O: 1 to 2 Nb at 1.92–2.12 Å, 2 to 4 Li at 2.02–2.32 Å, 0 to 3 Fe at 2.02–2.21 Å
B) P-1, 188.3 Å³ per formula unit, relative energy 0.0 kJ/mol
   Li: 6 O at 2.03–2.37 Å
   Nb: 6 O at 1.91–2.13 Å, 1 Nb at 2.85 Å
   Fe: 6 O at 2.03–2.21 Å
   O: 1 to 2 Nb at 1.91–2.13 Å, 0 to 3 Fe at 2.03–2.21 Å, 2 to 4 Li at 2.03–2.37 Å

---

Fe3NbQ2P6O24 (R3), Q = V, Mn, Co and Ni (±0.7 kcal/mol per atom)

Fe3NbV2P6O24: a 8.563 Å; c 20.607 Å; Q–O distance 2.13 Å; energy of formation −1988 kcal/mol. Fe3NbMn2P6O24: a 8.566 Å; c 20.911 Å; Q–O distance 2.16 Å; energy of formation −1991 kcal/mol. Fe3NbCo2P6O24: a 8.549 Å; c 20.517 Å; Q–O distance 2.10 Å; energy of formation −1894 kcal/mol. Fe3NbNi2P6O24: a 8.537 Å; c 20.369 Å; Q–O distance 2.07 Å; energy of formation −1882 kcal/mol.

---

Mg6NbFe polymorphs (±5 kJ/mol)

1) Amm2, 156.3 Å³ per formula unit, energy above the lowest 0.0 kJ/mol; a = 4.776 Å, b = 5.985 Å, c = 10.936 Å
   Mg (0.500, 0.740, 0.081): 8 Mg at 2.87–3.12 Å, 2 Fe at 2.87–3.37 Å, 2 Nb at 3.03 Å
   Mg (0.500, 0.000, 0.327): 10 Mg at 2.95–3.12 Å, 2 Fe at 3.00 Å
   Mg (0.000, 0.258, 0.424): 8 Mg at 2.90–3.19 Å, 2 Nb at 2.95–3.29 Å, 2 Fe at 3.07 Å
   Mg (0.000, 0.000, 0.169): 10 Mg at 2.95–3.19 Å, 2 Nb at 3.00 Å
   Nb (0.000, 0.500, 0.189): 2 Fe at 2.72 Å, 10 Mg at 2.95–3.29 Å
   Fe (0.500, 0.500, 0.308): 2 Nb at 2.72 Å, 10 Mg at 2.87–3.37 Å

2) Amm2, 156.3 Å³ per formula unit, energy above the lowest 40.0 kJ/mol; a = 4.856 Å, b = 5.893 Å, c = 10.923 Å
   Mg (0.000, 0.251, 0.424): 8 Mg at 2.94–3.09 Å, 2 Fe at 3.03–3.18 Å, 2 Nb at 3.09–3.12 Å
   Mg (0.500, 0.748, 0.085): 8 Mg at 2.90–3.31 Å, 2 Fe at 2.98 Å, 2 Nb at 3.00 Å
   Mg (0.500, 0.000, 0.313): 10 Mg at 2.90–3.31 Å, 2 Fe at 2.91 Å
   Mg (0.500, 0.500, 0.325): 2 Nb at 2.93 Å, 10 Mg at 2.95–3.20 Å
   Nb (0.000, 0.500, 0.176): 10 Mg at 2.93–3.12 Å, 2 Fe at 2.95 Å
   Fe (0.000, 0.000, 0.167): 10 Mg at 2.91–3.18 Å, 2 Nb at 2.95 Å